## Polymorphs of Mg5Ag (calculated, ±4 kJ/mol)

A) Amm2, 125.0 Å³ per formula unit, relative energy 4.1 kJ/mol
   Mg: 12 Mg at 3.10–3.18 Å
   Mg: 8 Mg at 3.00–3.18 Å, 4 Ag at 3.04 Å
   Mg: 10 Mg at 3.00–3.17 Å, 2 Ag at 3.03 Å
   Mg: 2 Ag at 3.00 Å, 10 Mg at 3.03–3.35 Å
   Mg: 2 Ag at 2.95 Å, 10 Mg at 3.03–3.35 Å
   Ag: 10 Mg at 2.95–3.04 Å, 2 Ag at 3.17 Å
B) R32, 124.2 Å³ per formula unit, relative energy 4.5 kJ/mol
   Mg: 2 Ag at 3.04 Å, 10 Mg at 3.06–3.19 Å
   Mg: 9 Mg at 3.07–3.10 Å, 3 Ag at 3.10 Å
   Ag: 12 Mg at 3.04–3.10 Å
C) Cm, 125.5 Å³ per formula unit, relative energy 1.3 kJ/mol
   Mg: 2 Ag at 2.89 Å, 10 Mg at 3.04–3.50 Å
   Mg: 10 Mg at 2.98–3.25 Å, 2 Ag at 3.10 Å
   Mg: 11 Mg at 3.04–3.21 Å, 1 Ag at 3.12 Å
   Mg: 2 Ag at 2.89 Å, 10 Mg at 3.06–3.50 Å
   Mg: 3 Ag at 2.88–3.30 Å, 9 Mg at 2.98–3.20 Å
   Ag: 10 Mg at 2.88–3.30 Å, 2 Ag at 3.20 Å
D) P-62m, 123.7 Å³ per formula unit, relative energy 0.0 kJ/mol
   Mg: 9 Mg at 3.07–3.10 Å, 3 Ag at 3.10 Å
   Mg: 10 Mg at 2.98–3.16 Å, 2 Ag at 3.01 Å
   Ag: 12 Mg at 3.01–3.10 Å

## Polymorphs of Mg5As (±7 meV/atom)

A) Cmm2, 130.0 Å³ per formula unit, relative energy 0 meV/atom; a = 4.017 Å, b = 13.235 Å, c = 4.892 Å
   Mg (0.000, 0.000, 0.998): 2 As at 2.76 Å, 8 Mg at 3.02–3.28 Å
   Mg (0.500, 0.170, 0.032): 1 As at 2.84 Å, 10 Mg at 2.92–3.41 Å
   Mg (0.000, 0.847, 0.526): 2 As at 2.93 Å, 10 Mg at 3.07–3.41 Å
   As (0.500, 0.000, 0.386): 8 Mg at 2.76–2.93 Å
B) Cm, 134.2 Å³ per formula unit, relative energy 5 meV/atom; a = 10.470 Å, b = 3.836 Å, c = 6.757 Å, β = 98.3 °
   Mg (0.167, 0.500, 0.875): 9 Mg at 3.02–3.41 Å
   Mg (0.344, 0.000, 0.700): 1 As at 2.74 Å, 10 Mg at 3.03–3.41 Å
   Mg (0.045, 0.000, 0.552): 2 As at 2.69 Å, 9 Mg at 3.04–3.52 Å
   Mg (0.220, 0.500, 0.326): 3 As at 2.81–3.18 Å, 9 Mg at 3.02–3.52 Å
   Mg (0.474, 0.500, 0.056): 2 As at 2.77 Å, 9 Mg at 3.16–3.50 Å
   As (0.416, 0.000, 0.325): 8 Mg at 2.69–3.18 Å